# Crystal structures (computed, ±0.05 eV per atom)

CaCo6O2F10
Space group P1 (No. 1), 19 atoms in the conventional cell
Cell: a = 5.374 Å, b = 5.392 Å, c = 9.091 Å, α = 80.92 °, β = 88.03 °, γ = 75.12 °
Ca ×1 at 0.2748 0.3958 0.2614; neighbours 5 F at 2.20–2.34 Å, 1 O at 2.34 Å
Co ×1 at 0.0830 0.9213 0.9924; neighbours 1 O at 1.95 Å, 5 F at 2.02–2.33 Å
Co ×1 at 0.9428 0.0839 0.6722; neighbours 1 O at 1.88 Å, 4 F at 1.98–2.30 Å
Co ×1 at 0.9575 0.9794 0.3368; neighbours 6 F at 1.99–2.11 Å
Co ×1 at 0.4268 0.3883 0.8540; neighbours 2 O at 1.92–1.99 Å, 3 F at 2.00–2.32 Å
Co ×1 at 0.7038 0.5735 0.0565; neighbours 1 O at 1.93 Å, 4 F at 1.97–2.20 Å
Co ×1 at 0.5177 0.6691 0.5641; neighbours 1 O at 1.85 Å, 3 F at 1.96–1.98 Å
O ×1 at 0.6438 0.3518 0.6827; neighbours 3 Co at 1.85–1.92 Å
O ×1 at 0.3460 0.5934 0.0208; neighbours 3 Co at 1.93–1.99 Å, 1 Ca at 2.34 Å
F ×1 at 0.8215 0.7957 0.8903; neighbours 2 Co at 1.97–2.02 Å
F ×1 at 0.8967 0.7221 0.1970; neighbours 3 Co at 2.05–2.33 Å, 1 Ca at 2.34 Å
F ×1 at 0.7495 0.8959 0.5138; neighbours 3 Co at 1.96–2.30 Å
F ×1 at 0.7658 0.2291 0.9893; neighbours 3 Co at 1.99–2.14 Å
F ×1 at 0.6968 0.3084 0.2661; neighbours 2 Co at 1.99–2.20 Å, 1 Ca at 2.20 Å
F ×1 at 0.2913 0.7042 0.3921; neighbours 2 Co at 1.97–2.03 Å, 1 Ca at 2.21 Å
F ×1 at 0.2142 0.7535 0.6933; neighbours 3 Co at 1.98–2.32 Å
F ×1 at 0.1878 0.1699 0.8247; neighbours 3 Co at 2.00–2.12 Å
F ×1 at 0.1821 0.0812 0.1629; neighbours 2 Co at 2.04 Å, 1 Ca at 2.21 Å
F ×1 at 0.1036 0.1890 0.4654; neighbours 2 Co at 2.05–2.10 Å, 1 Ca at 2.30 Å
Volume 251.4 Å³ per formula unit, formation energy −42.03 eV per formula unit

NdAuPb
Space group P6_3mc (No. 186), 6 atoms in the conventional cell
Cell: a = 4.744 Å, c = 7.577 Å
Nd ×2 at 0.0000 0.0000 0.0125; neighbours 6 Au at 3.07–3.64 Å, 6 Pb at 3.21–3.46 Å, 8 Nd at 3.79–4.74 Å
Pb ×2 at 0.6667 0.3333 0.2915; neighbours 4 Au at 2.83–3.06 Å, 6 Nd at 3.21–3.46 Å
Au ×2 at 0.6667 0.3333 0.6960; neighbours 4 Pb at 2.83–3.06 Å, 6 Nd at 3.07–3.64 Å
Volume 73.8 Å³ per formula unit, formation energy −2.39 eV per formula unit
Same arrangement of atoms: HoCuPb, HoAgSn, DyCuPb, ErCuSn

HoMnSi
Space group Pnma (No. 62), 12 atoms in the conventional cell
Cell: a = 6.939 Å, b = 4.044 Å, c = 7.930 Å
Ho ×4 at 0.5239 0.7500 0.3208; neighbours 5 Si at 2.93–2.95 Å, 6 Mn at 3.11–3.27 Å, 6 Ho at 3.50–4.04 Å
Mn ×4 at 0.8619 0.2500 0.4421; neighbours 4 Si at 2.55–2.71 Å, 2 Mn at 2.93 Å, 6 Ho at 3.11–3.27 Å
Si ×4 at 0.7738 0.7500 0.6211; neighbours 4 Mn at 2.55–2.71 Å, 5 Ho at 2.93–2.95 Å
Volume 55.6 Å³ per formula unit, formation energy −1.87 eV per formula unit

DyYFe4
Space group F-43m (No. 216), 24 atoms in the conventional cell
Cell: a = 7.307 Å
Dy ×4 at 0.2500 0.7500 0.2500; neighbours 12 Fe at 3.03 Å, 4 Y at 3.16 Å
Y ×4 at 0.5000 0.0000 0.5000; neighbours 12 Fe at 3.03 Å, 4 Dy at 3.16 Å
Fe ×16 at 0.3751 0.6249 0.6249; neighbours 6 Fe at 2.58 Å, 3 Dy at 3.03 Å, 3 Y at 3.03 Å
Volume 97.5 Å³ per formula unit, formation energy −0.36 eV per formula unit
Same arrangement of atoms: HfTiMo4, Be4NiSi, ScNi4In, CaYbAl4

ZrRu2Al
Space group Fm-3m (No. 225), 16 atoms in the conventional cell
Cell: a = 6.237 Å
Zr ×4 at 0.0000 0.5000 0.0000; neighbours 8 Ru at 2.70 Å, 6 Al at 3.12 Å
Al ×4 at 0.0000 0.5000 0.5000; neighbours 8 Ru at 2.70 Å, 6 Zr at 3.12 Å
Ru ×8 at 0.7500 0.2500 0.2500; neighbours 4 Al at 2.70 Å, 4 Zr at 2.70 Å, 6 Ru at 3.12 Å
Volume 60.6 Å³ per formula unit, formation energy −2.75 eV per formula unit
Same arrangement of atoms: MgLu2Os, Ho2OsAg, ScRh2Zn, Ta2MoIr

Rb5Nb3OF18
Space group I4cm (No. 108), 108 atoms in the conventional cell
Cell: a = 15.261 Å, c = 7.791 Å
Rb ×4 at 0.0000 0.5000 0.2608; neighbours 12 F at 2.90–3.11 Å
Rb ×16 at 0.9169 0.7787 0.0394; neighbours 10 F at 2.72–3.22 Å, 1 O at 3.62 Å
Nb ×8 at 0.1557 0.6557 0.9986; neighbours 7 F at 1.93–1.97 Å
Nb ×4 at 0.5000 0.5000 0.7684; neighbours 2 O at 1.76–2.13 Å, 4 F at 1.92 Å
O ×4 at 0.0000 0.0000 0.9945; neighbours 2 Nb at 1.76–2.13 Å, 4 Rb at 3.62 Å
F ×8 at 0.1354 0.6354 0.7555; neighbours 1 Nb at 1.94 Å, 3 Rb at 2.87–2.92 Å
F ×16 at 0.1399 0.4719 0.5149; neighbours 1 Nb at 1.97 Å, 3 Rb at 2.72–2.94 Å
F ×8 at 0.8562 0.3562 0.2440; neighbours 1 Nb at 1.93 Å, 3 Rb at 3.11–3.22 Å
F ×16 at 0.9538 0.1161 0.2362; neighbours 1 Nb at 1.92 Å, 3 Rb at 2.91–3.12 Å
F ×16 at 0.8909 0.7692 0.4296; neighbours 1 Nb at 1.95 Å, 3 Rb at 2.96–3.07 Å
F ×8 at 0.7598 0.2598 0.0849; neighbours 1 Nb at 1.94 Å, 2 Rb at 2.74 Å
Volume 453.6 Å³ per formula unit, formation energy −88.09 eV per formula unit